Li3Mn3O8 polymorphs (computed, from a machine-learned potential, ±2 kcal/mol)

A) C2, 135.1 Å³ per formula unit, relative energy 10.8 kcal/mol
   Li: 4 to 6 O at 1.82–2.32 Å
   Mn: 6 O at 1.72–2.00 Å, 0 to 1 Mn at 2.80 Å
   O: 2 to 3 Mn at 1.72–2.00 Å, 1 to 3 Li at 1.82–2.32 Å

B) P4_332, 132.3 Å³ per formula unit, relative energy 0.0 kcal/mol
   Li: 4 to 6 O at 1.92–2.09 Å
   Mn: 6 O at 1.83–1.93 Å
   O: 2 to 3 Mn at 1.83–1.93 Å, 1 to 2 Li at 1.92–2.09 Å

C) P6_3mc, 134.9 Å³ per formula unit, relative energy 19.9 kcal/mol
   Li: 4 to 6 O at 1.78–2.40 Å
   Mn: 6 O at 1.87–1.92 Å, 2 Mn at 2.81 Å
   O: 1 to 2 Li at 1.78–2.40 Å, 2 to 3 Mn at 1.87–1.92 Å

---

Crystal structures (±0.03 eV/atom)

LiMn3O6
Space group Cm (No. 8), 20 atoms in the conventional cell
Cell: a = 13.584 Å, b = 2.831 Å, c = 4.924 Å, β = 90.95 °
Li ×2 at 0.2016 0.0000 0.0689; neighbours 6 O at 1.84–2.39 Å
Mn ×2 at 0.4970 0.5000 0.0024; neighbours 6 O at 1.89–2.24 Å
Mn ×2 at 0.1584 0.5000 0.5505; neighbours 6 O at 1.86–1.93 Å
Mn ×2 at 0.3459 0.0000 0.4641; neighbours 6 O at 1.84–1.97 Å
O ×2 at 0.4255 0.0000 0.1573; neighbours 3 Mn at 1.87 Å
O ×2 at 0.0797 0.5000 0.8657; neighbours 3 Mn at 1.90–1.93 Å, 2 Li at 2.39 Å
O ×2 at 0.4072 0.5000 0.6352; neighbours 3 Mn at 1.84–2.16 Å
O ×2 at 0.0989 0.0000 0.3653; neighbours 3 Mn at 1.86–2.24 Å, 1 Li at 2.04 Å
O ×2 at 0.2645 0.5000 0.2948; neighbours 3 Mn at 1.93–1.97 Å, 2 Li at 1.98 Å
O ×2 at 0.2366 0.0000 0.7095; neighbours 1 Li at 1.84 Å, 3 Mn at 1.93 Å
Volume 94.6 Å³ per formula unit, formation energy -2.003 eV/atom

Li5Mn5O12
Space group P1 (No. 1), 44 atoms in the conventional cell
Cell: a = 4.921 Å, b = 8.661 Å, c = 9.256 Å, α = 84.03 °, β = 84.42 °, γ = 86.46 °
Li ×1 at 0.9908 0.1738 0.4893; neighbours 6 O at 1.95–2.36 Å
Li ×1 at 0.2758 0.0921 0.9962; neighbours 6 O at 1.93–2.46 Å
Li ×1 at 0.3835 0.5360 0.2432; neighbours 6 O at 1.96–2.16 Å
Li ×1 at 0.3532 0.8630 0.2625; neighbours 6 O at 1.95–2.47 Å
Li ×1 at 0.5203 0.3439 0.4846; neighbours 5 O at 1.90–2.09 Å
Li ×1 at 0.4728 0.6795 0.4943; neighbours 6 O at 1.95–2.33 Å
Li ×1 at 0.7297 0.9077 0.0195; neighbours 5 O at 1.93–2.20 Å
Li ×1 at 0.7571 0.5694 0.0093; neighbours 6 O at 1.94–2.44 Å
Li ×1 at 0.8938 0.0377 0.2534; neighbours 6 O at 1.99–2.14 Å
Li ×1 at 0.9097 0.3861 0.2365; neighbours 5 O at 1.92–2.03 Å
Mn ×1 at 0.0065 0.5081 0.4936; neighbours 6 O at 1.81–2.02 Å, 1 Mn at 2.81 Å
Mn ×1 at 0.1338 0.2911 0.7479; neighbours 6 O at 1.84–1.98 Å, 1 Mn at 2.81 Å
Mn ×1 at 0.1080 0.9594 0.7452; neighbours 6 O at 1.88–1.95 Å, 1 Mn at 2.81 Å
Mn ×1 at 0.2461 0.7364 0.0055; neighbours 6 O at 1.87–2.17 Å, 1 Mn at 2.81 Å
Mn ×1 at 0.3750 0.2118 0.2458; neighbours 6 O at 1.81–2.01 Å, 1 Mn at 2.77 Å
Mn ×1 at 0.5111 0.0020 0.4909; neighbours 6 O at 1.81–2.04 Å
Mn ×1 at 0.6044 0.4595 0.7499; neighbours 6 O at 1.87–1.94 Å, 1 Mn at 2.81 Å
Mn ×1 at 0.6368 0.7916 0.7465; neighbours 6 O at 1.86–1.92 Å, 1 Mn at 2.81 Å
Mn ×1 at 0.7595 0.2451 0.0065; neighbours 6 O at 1.85–2.24 Å, 1 Mn at 2.77 Å
Mn ×1 at 0.8652 0.7115 0.2531; neighbours 6 O at 1.87–1.95 Å, 2 Mn at 2.81 Å
O ×1 at 0.0619 0.5817 0.1248; neighbours 2 Mn at 1.87 Å, 3 Li at 1.94–2.03 Å
O ×1 at 0.0522 0.8689 0.1347; neighbours 2 Mn at 1.89 Å, 4 Li at 1.98–2.46 Å
O ×1 at 0.0843 0.2165 0.1389; neighbours 2 Mn at 1.81–2.09 Å, 3 Li at 1.92–2.01 Å
O ×1 at 0.1559 0.6716 0.3835; neighbours 2 Mn at 1.81–1.95 Å, 3 Li at 1.96–2.13 Å
O ×1 at 0.1924 0.3608 0.3780; neighbours 2 Mn at 1.89–1.98 Å, 4 Li at 1.96–2.08 Å
O ×1 at 0.2326 0.0409 0.3703; neighbours 2 Mn at 1.84–1.90 Å, 3 Li at 1.95–2.08 Å
O ×1 at 0.2749 0.1285 0.6311; neighbours 3 Mn at 1.90–2.02 Å, 1 Li at 2.00 Å
O ×1 at 0.3007 0.4592 0.6310; neighbours 3 Mn at 1.90–2.02 Å, 2 Li at 1.97–2.33 Å
O ×1 at 0.3404 0.8365 0.6252; neighbours 3 Mn at 1.88–1.97 Å, 1 Li at 1.95 Å
O ×1 at 0.4299 0.2909 0.8544; neighbours 3 Mn at 1.84–2.24 Å, 1 Li at 2.18 Å
O ×1 at 0.3997 0.9125 0.8746; neighbours 3 Mn at 1.92–1.99 Å, 2 Li at 2.04–2.20 Å
O ×1 at 0.5773 0.0832 0.1178; neighbours 2 Mn at 1.87 Å, 4 Li at 1.93–2.47 Å
O ×1 at 0.5769 0.3723 0.1366; neighbours 2 Mn at 1.85–1.90 Å, 3 Li at 1.96–2.16 Å
O ×1 at 0.4750 0.6207 0.8657; neighbours 3 Mn at 1.89–1.95 Å, 1 Li at 2.01 Å
O ×1 at 0.5750 0.7242 0.1360; neighbours 2 Mn at 1.87–2.10 Å, 4 Li at 1.97–2.05 Å
O ×1 at 0.6639 0.1702 0.3863; neighbours 2 Mn at 1.82–2.01 Å, 3 Li at 1.90–1.99 Å
O ×1 at 0.6684 0.8568 0.3769; neighbours 2 Mn at 1.81–1.94 Å, 3 Li at 1.96–2.14 Å
O ×1 at 0.7229 0.5340 0.3757; neighbours 2 Mn at 1.84–1.94 Å, 4 Li at 2.03–2.16 Å
O ×1 at 0.7723 0.6263 0.6332; neighbours 3 Mn at 1.89–1.97 Å, 1 Li at 2.05 Å
O ×1 at 0.7998 0.9616 0.6363; neighbours 3 Mn at 1.88–2.04 Å, 1 Li at 2.36 Å
O ×1 at 0.8324 0.3376 0.6209; neighbours 3 Mn at 1.91–1.98 Å, 2 Li at 2.04–2.08 Å
O ×1 at 0.8964 0.4159 0.8694; neighbours 3 Mn at 1.89–1.95 Å, 1 Li at 2.00 Å
O ×1 at 0.9290 0.7971 0.8596; neighbours 3 Mn at 1.86–2.17 Å, 2 Li at 1.99–2.44 Å
O ×1 at 0.9743 0.1202 0.8663; neighbours 3 Mn at 1.91–1.96 Å, 1 Li at 1.99 Å
Volume 195.0 Å³ per formula unit, formation energy -2.051 eV/atom

---

Crystal structures (±0.05 eV per atom)

MgZn2Mn4O8
Space group C2 (No. 5), 30 atoms in the conventional cell
Cell: a = 8.143 Å, b = 8.507 Å, c = 6.407 Å, β = 128.76 °
Mg ×2 at 0.0000 0.5074 0.0000; neighbours 4 O at 1.95 Å
Mn ×2 at 0.0000 0.0438 0.5000; neighbours 4 O at 2.03–2.10 Å
Mn ×2 at 0.0000 0.1856 0.0000; neighbours 4 O at 2.02–2.10 Å
Mn ×4 at 0.2464 0.3874 0.7838; neighbours 5 O at 1.87–2.33 Å
Zn ×4 at 0.9220 0.6983 0.6177; neighbours 4 O at 1.93–2.01 Å
O ×4 at 0.1981 0.6115 0.7372; neighbours 2 Mn at 1.93–2.02 Å, 2 Zn at 1.97–2.01 Å
O ×4 at 0.0177 0.3597 0.7818; neighbours 2 Mn at 1.87–2.10 Å, 1 Mg at 1.95 Å
O ×4 at 0.0235 0.9151 0.2402; neighbours 1 Zn at 1.98 Å, 3 Mn at 1.99–2.33 Å
O ×4 at 0.2239 0.6599 0.2387; neighbours 1 Zn at 1.93 Å, 1 Mg at 1.96 Å, 2 Mn at 1.97–2.03 Å
Volume 173.1 Å³ per formula unit, formation energy -29.50 eV per formula unit

MgZn2Mn3O8
Space group Cm (No. 8), 28 atoms in the conventional cell
Cell: a = 9.780 Å, b = 5.559 Å, c = 5.646 Å, β = 90.36 °
Mg ×2 at 0.8036 0.5000 0.1995; neighbours 4 O at 1.89–1.98 Å
Mn ×2 at 0.9967 0.0000 0.5028; neighbours 6 O at 1.90–2.11 Å
Mn ×4 at 0.5359 0.2498 0.9598; neighbours 5 O at 1.86–2.06 Å, 2 Mn at 2.78 Å
Zn ×2 at 0.7024 0.0000 0.4353; neighbours 5 O at 2.00–2.11 Å
Zn ×2 at 0.7917 0.5000 0.6360; neighbours 5 O at 1.88–2.12 Å
O ×2 at 0.9002 0.5000 0.9112; neighbours 1 Zn at 1.88 Å, 1 Mg at 1.89 Å, 2 Mn at 1.94 Å
O ×2 at 0.6345 0.0000 0.0995; neighbours 2 Mn at 1.86 Å, 1 Zn at 2.00 Å
O ×2 at 0.9285 0.0000 0.8178; neighbours 3 Mn at 1.90 Å
O ×2 at 0.6017 0.5000 0.1779; neighbours 3 Mn at 1.96–2.11 Å, 1 Mg at 1.98 Å
O ×4 at 0.6232 0.7289 0.6286; neighbours 2 Mn at 1.91–2.06 Å, 2 Zn at 2.02–2.08 Å
O ×4 at 0.8695 0.2382 0.4008; neighbours 1 Mn at 1.90 Å, 1 Mg at 1.95 Å, 2 Zn at 2.11 Å
Volume 153.5 Å³ per formula unit, formation energy -27.54 eV per formula unit

MgZn2Mn2O6
Space group P-1 (No. 2), 11 atoms in the conventional cell
Cell: a = 4.964 Å, b = 5.202 Å, c = 5.610 Å, α = 67.77 °, β = 66.22 °, γ = 64.07 °
Mg ×1 at 0.5000 0.5000 0.5000; neighbours 6 O at 1.99–2.12 Å
Mn ×2 at 0.6664 0.6952 0.9573; neighbours 6 O at 1.90–2.60 Å
Zn ×2 at 0.9253 0.8764 0.3450; neighbours 4 O at 1.92–2.14 Å
O ×2 at 0.9519 0.2597 0.2903; neighbours 2 Mn at 1.90–2.60 Å, 2 Zn at 1.96–2.14 Å, 1 Mg at 2.12 Å
O ×2 at 0.6095 0.8767 0.2294; neighbours 1 Zn at 1.92 Å, 2 Mn at 1.95–2.16 Å, 1 Mg at 2.11 Å
O ×2 at 0.3187 0.5656 0.2150; neighbours 2 Mn at 1.90–1.95 Å, 1 Zn at 1.99 Å, 1 Mg at 1.99 Å
Volume 115.6 Å³ per formula unit, formation energy -23.12 eV per formula unit

MgZn2Mn2O6
Space group R3 (No. 146), 33 atoms in the conventional cell
Cell: a = 5.114 Å, c = 14.984 Å
Mg ×3 at 0.0000 0.0000 0.2977; neighbours 6 O at 2.00–2.25 Å
Mn ×3 at 0.3333 0.6667 0.1487; neighbours 6 O at 2.11–2.16 Å, 1 Mn at 2.61 Å
Mn ×3 at 0.3333 0.6667 0.3230; neighbours 6 O at 1.91 Å, 1 Mn at 2.61 Å
Zn ×3 at 0.0000 0.0000 0.0264; neighbours 3 O at 1.98 Å
Zn ×3 at 0.6667 0.3333 0.1719; neighbours 6 O at 2.05–2.24 Å
O ×9 at 0.3797 0.3631 0.0640; neighbours 2 Mn at 1.91–2.11 Å, 2 Zn at 1.98–2.24 Å, 1 Mg at 2.25 Å
O ×9 at 0.6283 0.6457 0.2485; neighbours 2 Mn at 1.92–2.16 Å, 1 Mg at 2.00 Å, 1 Zn at 2.05 Å
Volume 113.1 Å³ per formula unit, formation energy -22.70 eV per formula unit

MgMnPd2
Space group I4/mmm (No. 139), 8 atoms in the conventional cell
Cell: a = 4.328 Å, c = 6.470 Å
Mg ×2 at 0.5000 0.5000 0.5000; neighbours 8 Pd at 2.70 Å, 6 Mn at 3.06–3.23 Å
Mn ×2 at 0.5000 0.5000 0.0000; neighbours 8 Pd at 2.70 Å, 6 Mg at 3.06–3.23 Å
Pd ×4 at 0.0000 0.5000 0.2500; neighbours 4 Mn at 2.70 Å, 4 Mg at 2.70 Å, 6 Pd at 3.06–3.23 Å
Volume 60.6 Å³ per formula unit, formation energy -2.42 eV per formula unit
Same arrangement of atoms: LiScAg2, HfCuAu2, MgScTl2, MgTaRh2

MgMnPd2
Space group Fm-3m (No. 225), 16 atoms in the conventional cell
Cell: a = 6.235 Å
Mg ×4 at 0.0000 0.0000 0.5000; neighbours 8 Pd at 2.70 Å, 6 Mn at 3.12 Å
Mn ×4 at 0.5000 0.0000 0.5000; neighbours 8 Pd at 2.70 Å, 6 Mg at 3.12 Å
Pd ×8 at 0.2500 0.7500 0.7500; neighbours 4 Mg at 2.70 Å, 4 Mn at 2.70 Å, 6 Pd at 3.12 Å
Volume 60.6 Å³ per formula unit, formation energy -2.42 eV per formula unit
Same arrangement of atoms: TiFe2Sn, HfTiOs2, Tm2TcAg, Nb2MoW

RbMg14Mn
Space group P-6m2 (No. 187), 16 atoms in the conventional cell
Cell: a = 6.528 Å, c = 10.559 Å
Rb ×1 at 0.0000 0.0000 0.5000; neighbours 12 Mg at 3.26–3.43 Å
Mg ×3 at 0.9917 0.4959 0.0000; neighbours 10 Mg at 3.08–3.35 Å, 2 Mn at 3.26 Å
Mg ×3 at 0.0098 0.5049 0.5000; neighbours 10 Mg at 3.17–3.40 Å, 2 Rb at 3.26 Å
Mg ×6 at 0.1683 0.8317 0.2292; neighbours 10 Mg at 3.08–3.40 Å, 1 Mn at 3.08 Å, 1 Rb at 3.43 Å
Mg ×2 at 0.6667 0.3333 0.2585; neighbours 12 Mg at 3.20–3.29 Å
Mn ×1 at 0.0000 0.0000 0.0000; neighbours 12 Mg at 3.08–3.26 Å
Volume 389.7 Å³ per formula unit, formation energy 2.73 eV per formula unit
Same arrangement of atoms: KMg14Al, NaMg14Ce, Mg14NiZn, RbNaMg14

RbMg6Mn
Space group Pmc2_1 (No. 26), 16 atoms in the conventional cell
Cell: a = 3.151 Å, b = 11.270 Å, c = 11.632 Å
Rb ×2 at 0.0000 0.7903 0.5220; neighbours 2 Rb at 3.15 Å, 11 Mg at 3.66–3.79 Å
Mg ×2 at 0.0000 0.5133 0.6862; neighbours 1 Mn at 2.98 Å, 10 Mg at 3.15–3.39 Å, 1 Rb at 3.66 Å
Mg ×2 at 0.5000 0.7425 0.8129; neighbours 2 Mn at 2.96 Å, 8 Mg at 3.08–3.37 Å, 2 Rb at 3.77 Å
Mg ×2 at 0.5000 0.7326 0.2311; neighbours 2 Mn at 2.94 Å, 8 Mg at 3.11–3.45 Å, 2 Rb at 3.79 Å
Mg ×2 at 0.5000 0.5041 0.4279; neighbours 2 Mn at 2.91 Å, 8 Mg at 3.08–3.45 Å, 2 Rb at 3.75 Å
Mg ×2 at 0.5000 0.0913 0.5253; neighbours 2 Mn at 2.93 Å, 8 Mg at 3.10–3.50 Å, 2 Rb at 3.74 Å
Mg ×2 at 0.0000 0.9977 0.2723; neighbours 10 Mg at 3.15–3.50 Å, 2 Rb at 3.73–3.77 Å
Mn ×2 at 0.0000 0.3103 0.5222; neighbours 9 Mg at 2.91–2.98 Å, 2 Mn at 3.15 Å
Volume 206.5 Å³ per formula unit, formation energy 1.45 eV per formula unit

---

RMg14Mn (P-6m2), R = Li, Na and Rb

- LiMg14Mn: a 6.318 Å, c 10.140 Å, R–Mg distance 3.13 Å, formation energy from the elements 0.33 eV per formula unit
- NaMg14Mn: a 6.383 Å, c 10.255 Å, R–Mg distance 3.19 Å, formation energy from the elements 0.89 eV per formula unit
- RbMg14Mn: a 6.528 Å, c 10.559 Å, R–Mg distance 3.26 Å, formation energy from the elements 2.73 eV per formula unit